Relaxed crystal structures (computed, machine-learned potential, ±3 kJ/mol per atom)

V4O5F7
Space group P1 (No. 1), 16 atoms in the conventional cell
Cell: a = 5.110 Å, b = 5.225 Å, c = 8.806 Å, α = 105.51 °, β = 90.28 °, γ = 118.68 °
V ×1 at 0.1977 0.4631 0.7410; neighbours 3 O at 1.64–2.21 Å, 3 F at 1.89–2.01 Å
V ×1 at 0.4927 0.0069 0.4909; neighbours 3 O at 1.63–1.98 Å, 3 F at 1.91–1.98 Å
V ×1 at 0.7271 0.5096 0.2538; neighbours 2 O at 1.63–1.98 Å, 4 F at 1.89–2.02 Å
V ×1 at 0.9643 0.9899 0.9944; neighbours 2 O at 1.60–1.97 Å, 4 F at 1.91–2.07 Å
O ×1 at 0.0651 0.2864 0.8748; neighbours 2 V at 1.64–1.97 Å
O ×1 at 0.6149 0.7766 0.9161; neighbours 2 V at 1.60–2.21 Å
O ×1 at 0.5818 0.7221 0.3329; neighbours 2 V at 1.63–1.98 Å
O ×1 at 0.5297 0.2126 0.3737; neighbours 2 V at 1.63–1.98 Å
O ×1 at 0.9232 0.2611 0.5886; neighbours 2 V at 1.64–1.98 Å
F ×1 at 0.0676 0.7294 0.4293; neighbours 2 V at 1.91–1.96 Å
F ×1 at 0.1066 0.7780 0.8247; neighbours 2 V at 1.89–1.97 Å
F ×1 at 0.4700 0.7521 0.6270; neighbours 2 V at 1.98–2.01 Å
F ×1 at 0.4230 0.2585 0.6740; neighbours 2 V at 1.91–1.94 Å
F ×1 at 0.4259 0.2426 0.0738; neighbours 2 V at 1.89–2.07 Å
F ×1 at 0.9790 0.7510 0.1265; neighbours 2 V at 1.93–1.94 Å
F ×1 at 0.9314 0.2601 0.1787; neighbours 2 V at 1.91–2.02 Å
Volume 196.3 Å³ per formula unit, formation energy -4272 kJ/mol

V3O5F
Space group Cm (No. 8), 36 atoms in the conventional cell
Cell: a = 8.827 Å, b = 6.273 Å, c = 7.170 Å, β = 113.37 °
V ×2 at 0.0031 0.5000 0.9835; neighbours 6 O at 1.79–2.10 Å
V ×2 at 0.6780 0.5000 0.1618; neighbours 5 O at 1.85–2.10 Å, 1 F at 2.01 Å
V ×2 at 0.9991 0.5000 0.4921; neighbours 4 O at 1.92–2.06 Å, 2 F at 2.00 Å
V ×2 at 0.6534 0.5000 0.6898; neighbours 5 O at 1.76–1.93 Å, 1 F at 2.18 Å
V ×2 at 0.3479 0.5000 0.3135; neighbours 5 O at 1.71–1.99 Å, 1 F at 2.15 Å
V ×2 at 0.3299 0.5000 0.8373; neighbours 5 O at 1.92–2.00 Å, 1 F at 2.03 Å
O ×4 at 0.1651 0.2964 0.1733; neighbours 3 V at 1.87–2.00 Å
O ×4 at 0.0003 0.8061 0.5036; neighbours 3 V at 1.91 Å
O ×2 at 0.5668 0.5000 0.8733; neighbours 3 V at 1.76–2.00 Å
O ×2 at 0.8971 0.5000 0.1983; neighbours 3 V at 1.85–2.10 Å
O ×2 at 0.4326 0.5000 0.1362; neighbours 3 V at 1.71–2.10 Å
O ×2 at 0.0985 0.5000 0.8051; neighbours 3 V at 1.79–2.06 Å
O ×4 at 0.8314 0.6947 0.8291; neighbours 3 V at 1.92 Å
F ×2 at 0.2355 0.5000 0.5297; neighbours 3 V at 2.00–2.15 Å
F ×2 at 0.7645 0.5000 0.4673; neighbours 3 V at 2.01–2.18 Å
Volume 91.1 Å³ per formula unit, formation energy -2257 kJ/mol

V2OF7
Space group Pc (No. 7), 20 atoms in the conventional cell
Cell: a = 5.293 Å, b = 4.942 Å, c = 9.261 Å, β = 105.19 °
V ×2 at 0.2133 0.4327 0.8613; neighbours 1 O at 1.60 Å, 5 F at 1.71–2.14 Å
V ×2 at 0.8372 0.9387 0.6139; neighbours 5 F at 1.70–1.95 Å, 1 O at 2.22 Å
O ×2 at 0.9617 0.5739 0.7536; neighbours 2 V at 1.60–2.22 Å
F ×2 at 0.6712 0.9939 0.2438; neighbours 1 V at 1.70 Å
F ×2 at 0.5469 0.2246 0.9947; neighbours 2 V at 1.83–2.14 Å
F ×2 at 0.3013 0.3190 0.4953; neighbours 1 V at 1.72 Å
F ×2 at 0.1457 0.0849 0.7566; neighbours 2 V at 1.95 Å
F ×2 at 0.4365 0.4870 0.2637; neighbours 1 V at 1.71 Å
F ×2 at 0.8139 0.2240 0.5074; neighbours 1 V at 1.71 Å
F ×2 at 0.0505 0.2411 0.0028; neighbours 2 V at 1.93–1.99 Å
Volume 116.9 Å³ per formula unit, formation energy -2626 kJ/mol

V3O5F
Space group Pm (No. 6), 18 atoms in the conventional cell
Cell: a = 6.366 Å, b = 2.985 Å, c = 10.061 Å, β = 108.38 °
V ×1 at 0.9638 0.5000 0.9845; neighbours 4 O at 1.74–2.01 Å, 2 F at 2.05 Å
V ×1 at 0.8502 0.0000 0.6577; neighbours 4 O at 1.90–1.98 Å, 2 F at 2.03 Å
V ×1 at 0.4749 0.0000 0.0047; neighbours 6 O at 1.84–2.08 Å
V ×1 at 0.3321 0.5000 0.6798; neighbours 5 O at 1.83–2.04 Å, 1 F at 2.00 Å
V ×1 at 0.6876 0.5000 0.3306; neighbours 6 O at 1.80–2.04 Å
V ×1 at 0.1952 0.0000 0.3540; neighbours 5 O at 1.72–2.03 Å, 1 F at 2.14 Å
O ×1 at 0.9201 0.0000 0.8640; neighbours 3 V at 1.89–1.98 Å
O ×1 at 0.7025 0.5000 0.0048; neighbours 3 V at 1.74–2.08 Å
O ×1 at 0.2871 0.5000 0.0026; neighbours 3 V at 1.91–2.01 Å
O ×1 at 0.9713 0.5000 0.3310; neighbours 3 V at 1.80–2.03 Å
O ×1 at 0.4126 0.0000 0.8112; neighbours 3 V at 1.86–1.95 Å
O ×1 at 0.7271 0.0000 0.4591; neighbours 3 V at 1.90–1.94 Å
O ×1 at 0.2774 0.0000 0.5345; neighbours 3 V at 1.72–2.04 Å
O ×1 at 0.5987 0.0000 0.1970; neighbours 3 V at 1.84–1.97 Å
O ×1 at 0.0383 0.5000 0.6655; neighbours 3 V at 1.83–1.90 Å
O ×1 at 0.3648 0.5000 0.3272; neighbours 3 V at 1.91–2.04 Å
F ×1 at 0.6358 0.5000 0.6617; neighbours 3 V at 2.00–2.03 Å
F ×1 at 0.0605 0.0000 0.1301; neighbours 3 V at 2.05–2.14 Å
Volume 90.7 Å³ per formula unit, formation energy -2255 kJ/mol

V3O2F5
Space group Pnma (No. 62), 40 atoms in the conventional cell
Cell: a = 4.978 Å, b = 16.271 Å, c = 4.784 Å
V ×4 at 0.0774 0.2500 0.9471; neighbours 4 F at 1.96–2.55 Å, 4 O at 2.02 Å
V ×8 at 0.1360 0.0951 0.5467; neighbours 5 F at 1.97–2.18 Å, 2 O at 2.02 Å
O ×8 at 0.1420 0.6719 0.2892; neighbours 4 V at 2.02 Å
F ×8 at 0.0347 0.6135 0.8198; neighbours 3 V at 1.97–2.55 Å
F ×8 at 0.1735 0.5231 0.3361; neighbours 3 V at 2.01–2.18 Å
F ×4 at 0.2371 0.2500 0.3208; neighbours 2 V at 1.96–2.03 Å
Volume 96.9 Å³ per formula unit, formation energy -2785 kJ/mol

V3O4F2
Space group P1 (No. 1), 18 atoms in the conventional cell
Cell: a = 4.543 Å, b = 5.460 Å, c = 7.560 Å, α = 86.25 °, β = 88.83 °, γ = 88.83 °
V ×1 at 0.5115 0.8309 0.6558; neighbours 4 O at 1.93–2.00 Å, 2 F at 1.99 Å
V ×1 at 0.4732 0.5102 0.9868; neighbours 5 O at 1.83–2.03 Å, 1 F at 2.10 Å
V ×1 at 0.5059 0.1800 0.3532; neighbours 4 O at 1.88–2.04 Å, 2 F at 2.06 Å
V ×1 at 0.0055 0.3364 0.6710; neighbours 4 O at 1.91–2.04 Å, 2 F at 1.99 Å
V ×1 at 0.9700 0.6444 0.3175; neighbours 4 O at 1.84–1.88 Å, 2 F at 2.11–2.13 Å
V ×1 at 0.0150 0.9882 0.9996; neighbours 3 O at 1.86–1.99 Å, 3 F at 1.99–2.02 Å
O ×1 at 0.8067 0.3700 0.4366; neighbours 3 V at 1.86–2.00 Å
O ×1 at 0.7942 0.6991 0.0990; neighbours 3 V at 1.85–2.03 Å
O ×1 at 0.6943 0.5368 0.7699; neighbours 3 V at 1.90–1.95 Å
O ×1 at 0.7178 0.8639 0.4306; neighbours 3 V at 1.88–2.02 Å
O ×1 at 0.3034 0.1300 0.5748; neighbours 3 V at 1.90–1.94 Å
O ×1 at 0.2938 0.4773 0.2348; neighbours 3 V at 1.84–2.04 Å
O ×1 at 0.3027 0.7985 0.8919; neighbours 3 V at 1.85–2.00 Å
O ×1 at 0.2011 0.2983 0.9122; neighbours 3 V at 1.83–2.04 Å
F ×1 at 0.8023 0.0355 0.7717; neighbours 3 V at 1.99 Å
F ×1 at 0.6958 0.2020 0.1026; neighbours 3 V at 2.02–2.10 Å
F ×1 at 0.2071 0.9666 0.2344; neighbours 3 V at 1.99–2.13 Å
F ×1 at 0.1997 0.6319 0.5578; neighbours 3 V at 1.99–2.11 Å
Volume 93.5 Å³ per formula unit, formation energy -2341 kJ/mol

V4O3F9
Space group P1 (No. 1), 16 atoms in the conventional cell
Cell: a = 5.074 Å, b = 5.287 Å, c = 7.371 Å, α = 86.34 °, β = 89.75 °, γ = 89.96 °
V ×1 at 0.5203 0.4991 0.5398; neighbours 2 O at 1.60–2.24 Å, 4 F at 1.92 Å
V ×1 at 0.4814 0.5006 0.0361; neighbours 2 O at 1.60–2.19 Å, 4 F at 1.93 Å
V ×1 at 0.0158 0.9998 0.4718; neighbours 1 O at 1.63 Å, 5 F at 1.93–2.02 Å
V ×1 at 0.9953 0.0011 0.9893; neighbours 5 F at 1.91–1.93 Å, 1 O at 2.02 Å
O ×1 at 0.5973 0.4987 0.7497; neighbours 2 V at 1.60–2.19 Å
O ×1 at 0.4036 0.5010 0.2464; neighbours 2 V at 1.60–2.24 Å
O ×1 at 0.0847 0.9991 0.2558; neighbours 2 V at 1.63–2.02 Å
F ×1 at 0.9037 0.0015 0.7349; neighbours 2 V at 1.93–2.02 Å
F ×1 at 0.8109 0.3109 0.4470; neighbours 2 V at 1.93–1.94 Å
F ×1 at 0.8050 0.6927 0.0448; neighbours 2 V at 1.92–1.93 Å
F ×1 at 0.6867 0.1917 0.0446; neighbours 2 V at 1.92–1.93 Å
F ×1 at 0.6929 0.8064 0.4500; neighbours 2 V at 1.92–1.94 Å
F ×1 at 0.3135 0.1910 0.5488; neighbours 2 V at 1.93 Å
F ×1 at 0.3045 0.8067 0.9449; neighbours 2 V at 1.91–1.93 Å
F ×1 at 0.1888 0.3097 0.9459; neighbours 2 V at 1.91–1.94 Å
F ×1 at 0.1955 0.6901 0.5501; neighbours 2 V at 1.93 Å
Volume 197.3 Å³ per formula unit, formation energy -4536 kJ/mol

VO2F
Space group P1 (No. 1), 16 atoms in the conventional cell
Cell: a = 5.044 Å, b = 5.309 Å, c = 8.838 Å, α = 91.93 °, β = 105.68 °, γ = 118.03 °
V ×1 at 0.9453 0.9505 0.0024; neighbours 4 O at 1.60–2.28 Å, 2 F at 1.92 Å
V ×1 at 0.4459 0.1874 0.7392; neighbours 4 O at 1.62–2.30 Å, 2 F at 1.95–2.05 Å
V ×1 at 0.9773 0.4434 0.4923; neighbours 4 O at 1.61–2.23 Å, 2 F at 1.89–2.05 Å
V ×1 at 0.4639 0.6930 0.2439; neighbours 4 O at 1.61–2.26 Å, 2 F at 1.88–1.93 Å
O ×1 at 0.1979 0.0861 0.8407; neighbours 2 V at 1.63–2.09 Å
O ×1 at 0.6747 0.6458 0.8879; neighbours 2 V at 1.60–2.30 Å
O ×1 at 0.6758 0.1516 0.3758; neighbours 2 V at 1.61–2.26 Å
O ×1 at 0.3446 0.8908 0.6249; neighbours 2 V at 1.62–2.23 Å
O ×1 at 0.3623 0.3976 0.1306; neighbours 2 V at 1.61–2.28 Å
O ×1 at 0.2243 0.3337 0.5882; neighbours 2 V at 1.66–1.93 Å
O ×1 at 0.8444 0.9437 0.1660; neighbours 2 V at 1.65–2.07 Å
O ×1 at 0.1931 0.5926 0.3366; neighbours 2 V at 1.66–1.94 Å
F ×1 at 0.8161 0.4474 0.6620; neighbours 2 V at 1.89–2.05 Å
F ×1 at 0.2647 0.8430 0.0828; neighbours 2 V at 1.92 Å
F ×1 at 0.7808 0.6965 0.4159; neighbours 2 V at 1.88–2.05 Å
F ×1 at 0.7890 0.1969 0.9109; neighbours 2 V at 1.92–1.95 Å
Volume 49.4 Å³ per formula unit, formation energy -954 kJ/mol